Relaxed crystal structures (calculated, ±0.03 eV/atom)

Na3Ti2P3O12
Space group P-1 (No. 2), 40 atoms in the conventional cell
Cell: a = 8.556 Å, b = 8.803 Å, c = 8.989 Å, α = 62.35 °, β = 62.46 °, γ = 61.34 °
Na ×2 at 0.8693 0.6079 0.2698
Na ×2 at 0.7542 0.0784 0.8640
Na ×2 at 0.4013 0.7561 0.7053
Ti ×2 at 0.1484 0.1497 0.5535
Ti ×2 at 0.3451 0.3547 0.9562
P ×2 at 0.7527 0.4661 0.7453
P ×2 at 0.9678 0.2475 0.2386
P ×2 at 0.5317 0.9580 0.2587
O ×2 at 0.5017 0.1452 0.1167
O ×2 at 0.2101 0.5078 0.1188
O ×2 at 0.7513 0.6307 0.5777
O ×2 at 0.9053 0.2919 0.7076
O ×2 at 0.1376 0.2554 0.0693
O ×2 at 0.7227 0.9072 0.2779
O ×2 at 0.0167 0.2337 0.3890
O ×2 at 0.5596 0.4443 0.8210
O ×2 at 0.7967 0.4190 0.2153
O ×2 at 0.3782 0.9703 0.4338
O ×2 at 0.9296 0.0783 0.2783
O ×2 at 0.5376 0.8149 0.2035
Volume 250.3 Å³ per formula unit, formation energy −2.753 eV/atom

Na11Ti8P12O48
Space group P1 (No. 1), 79 atoms in the conventional cell
Cell: a = 8.660 Å, b = 9.006 Å, c = 12.182 Å, α = 89.76 °, β = 89.69 °, γ = 89.51 °
Na: neighbours 6 to 8 O at 2.16–3.04 Å
Ti: neighbours 6 O at 1.90–2.10 Å
P: neighbours 4 O at 1.50–1.56 Å
O: neighbours 1 P at 1.50–1.56 Å, 1 Ti at 1.90–2.10 Å, 0 to 3 Na at 2.16–3.04 Å
Volume 950.0 Å³ per formula unit, formation energy −2.744 eV/atom

Na8Zn3TiP6O24
Space group P3 (No. 143), 126 atoms in the conventional cell
Cell: a = 8.907 Å, c = 21.172 Å
Na ×3 at 0.9672 0.6642 0.2521
Na ×3 at 0.9828 0.3072 0.7431
Na ×3 at 0.6257 0.0003 0.5804
Na ×3 at 0.6261 0.6253 0.0883
Na ×3 at 0.3053 0.3438 0.9141
Na ×3 at 0.3175 0.9746 0.4026
Na ×1 at 0.3333 0.6667 0.4951
Na ×1 at 0.3333 0.6667 0.9998
Na ×1 at 0.0000 0.0000 0.8289
Na ×1 at 0.0000 0.0000 0.3312
Na ×1 at 0.6667 0.3333 0.1672
Na ×1 at 0.6667 0.3333 0.6623
Ti ×1 at 0.0000 0.0000 0.9834
Ti ×1 at 0.0000 0.0000 0.4826
Ti ×1 at 0.6667 0.3333 0.8155
Zn ×1 at 0.3333 0.6667 0.3456
Zn ×1 at 0.3333 0.6667 0.8475
Zn ×1 at 0.3333 0.6667 0.6468
Zn ×1 at 0.3333 0.6667 0.1531
Zn ×1 at 0.0000 0.0000 0.6822
Zn ×1 at 0.0000 0.0000 0.1895
Zn ×1 at 0.6667 0.3333 0.0206
Zn ×1 at 0.6667 0.3333 0.5141
Zn ×1 at 0.6667 0.3333 0.3140
P ×3 at 0.6301 0.6615 0.2480
P ×3 at 0.6304 0.9706 0.7519
P ×3 at 0.2940 0.9978 0.5857
P ×3 at 0.2935 0.2937 0.0844
P ×3 at 0.9610 0.3291 0.9195
P ×3 at 0.9653 0.6370 0.4189
O ×3 at 0.5245 0.6494 0.3062
O ×3 at 0.5411 0.8698 0.8113
O ×3 at 0.1111 0.6327 0.6930
O ×3 at 0.1206 0.4678 0.1872
O ×3 at 0.2028 0.9965 0.6464
O ×3 at 0.2002 0.1950 0.1424
O ×3 at 0.8177 0.0003 0.0242
O ×3 at 0.8163 0.8184 0.5290
O ×3 at 0.8732 0.3381 0.9787
O ×3 at 0.8807 0.5339 0.4787
O ×3 at 0.4452 0.2970 0.3611
O ×3 at 0.4712 0.1556 0.8615
O ×3 at 0.3369 0.4844 0.4148
O ×3 at 0.3470 0.8592 0.9153
O ×3 at 0.3070 0.8337 0.5791
O ×3 at 0.3036 0.4679 0.0756
O ×3 at 0.0046 0.8171 0.7510
O ×3 at 0.0261 0.1949 0.2534
O ×3 at 0.9762 0.1628 0.9160
O ×3 at 0.9857 0.8227 0.4231
O ×3 at 0.6888 0.1612 0.0828
O ×3 at 0.6883 0.5276 0.5851
O ×3 at 0.6600 0.5063 0.2462
O ×3 at 0.6498 0.1562 0.7559
Volume 484.9 Å³ per formula unit, formation energy −2.517 eV/atom

Na14Zn5Ti3P12O48
Space group P1 (No. 1), 246 atoms in the conventional cell
Cell: a = 8.797 Å, b = 15.243 Å, c = 21.329 Å, α = 89.51 °, β = 89.71 °, γ = 89.72 °
Na: neighbours 6 to 9 O at 2.21–3.05 Å
Ti: neighbours 6 O at 1.83–2.12 Å
Zn: neighbours 5 to 6 O at 1.93–2.33 Å
P: neighbours 4 O at 1.49–1.59 Å
O: neighbours 1 P at 1.49–1.59 Å, 0 to 1 Zn at 1.93–2.33 Å, 0 to 3 Na at 2.21–3.05 Å, 0 to 1 Ti at 1.83–2.12 Å
Volume 953.3 Å³ per formula unit, formation energy −2.560 eV/atom

Na3ZnTiP3O12
Space group Cc (No. 9), 240 atoms in the conventional cell
Cell: a = 15.165 Å, b = 8.757 Å, c = 21.339 Å, β = 90.47 °
Na ×4 at 0.4852 0.4530 0.4930
Na ×4 at 0.3324 0.0061 0.8307
Na ×4 at 0.6602 0.0085 0.1597
Na ×4 at 0.1876 0.1813 0.2439
Na ×4 at 0.4961 0.1428 0.2501
Na ×4 at 0.6494 0.6832 0.5639
Na ×4 at 0.8290 0.1300 0.5816
Na ×4 at 0.4946 0.1990 0.9184
Na ×4 at 0.1598 0.1430 0.9183
Ti ×4 at 0.4981 0.4921 0.6494
Ti ×4 at 0.3345 0.9963 0.9829
Ti ×4 at 0.6717 0.9988 0.3126
Zn ×4 at 0.4991 0.5017 0.3508
Zn ×4 at 0.3384 0.9993 0.6873
Zn ×4 at 0.6630 0.9892 0.0159
P ×4 at 0.6467 0.3506 0.2545
P ×4 at 0.8506 0.8706 0.2468
P ×4 at 0.5013 0.7988 0.2560
P ×4 at 0.4800 0.8451 0.5865
P ×4 at 0.1851 0.8537 0.5863
P ×4 at 0.3368 0.2882 0.5882
P ×4 at 0.8148 0.8550 0.9219
P ×4 at 0.5175 0.8585 0.9131
P ×4 at 0.6744 0.2951 0.9150
O ×4 at 0.1057 0.8983 0.3154
O ×4 at 0.9038 0.9390 0.2977
O ×4 at 0.5055 0.7142 0.3167
O ×4 at 0.8906 0.0812 0.6822
O ×4 at 0.5810 0.6100 0.6987
O ×4 at 0.5037 0.3219 0.7003
O ×4 at 0.4450 0.8982 0.6483
O ×4 at 0.2407 0.8874 0.6434
O ×4 at 0.3350 0.1932 0.6455
O ×4 at 0.2277 0.0715 0.0264
O ×4 at 0.4115 0.1207 0.0325
O ×4 at 0.3441 0.8213 0.0286
O ×4 at 0.7771 0.9106 0.9823
O ×4 at 0.5834 0.8590 0.9665
O ×4 at 0.6645 0.1875 0.9694
O ×4 at 0.5622 0.0656 0.3544
O ×4 at 0.7505 0.0938 0.3660
O ×4 at 0.6793 0.7983 0.3528
O ×4 at 0.4890 0.3035 0.4027
O ×4 at 0.9081 0.0899 0.4151
O ×4 at 0.0959 0.0955 0.4171
O ×4 at 0.4884 0.6676 0.5847
O ×4 at 0.0941 0.9342 0.5904
O ×4 at 0.4194 0.3915 0.5852
O ×4 at 0.3450 0.8029 0.7516
O ×4 at 0.2340 0.0701 0.7477
O ×4 at 0.4239 0.0941 0.7530
O ×4 at 0.3127 0.1777 0.9191
O ×4 at 0.4356 0.9610 0.9255
O ×4 at 0.2593 0.8938 0.9188
O ×4 at 0.6760 0.8173 0.0814
O ×4 at 0.5698 0.0887 0.0735
O ×4 at 0.7541 0.1160 0.0823
O ×4 at 0.6532 0.1738 0.2526
O ×4 at 0.7542 0.9324 0.2479
O ×4 at 0.5877 0.8921 0.2476
Volume 236.1 Å³ per formula unit, formation energy −2.594 eV/atom

Na6ZnTi7P12O48
Space group P1 (No. 1), 222 atoms in the conventional cell
Cell: a = 8.560 Å, b = 14.792 Å, c = 21.637 Å, α = 89.95 °, β = 89.90 °, γ = 89.97 °
Na: neighbours 6 to 7 O at 2.24–3.00 Å
Ti: neighbours 6 O at 1.84–2.03 Å
Zn: neighbours 5 to 6 O at 1.94–2.30 Å
P: neighbours 4 O at 1.49–1.55 Å
O: neighbours 1 P at 1.49–1.55 Å, 0 to 1 Ti at 1.84–2.03 Å, 0 to 3 Na at 2.24–3.00 Å, 0 to 1 Zn at 1.94–2.30 Å
Volume 913.2 Å³ per formula unit, formation energy −2.768 eV/atom

* * *

Relaxed crystal structures (±0.04 eV/atom)

### Na3ZnTiP3O12
Space group Cc (No. 9), 80 atoms in the conventional cell
Cell: a = 15.055 Å, b = 8.752 Å, c = 8.676 Å, β = 124.44 °
Na ×4 at 0.2511 0.2715 0.5147; neighbours 6 O at 2.28–2.53 Å
Na ×4 at 0.9984 0.3857 0.2566; neighbours 7 O at 2.34–2.84 Å
Na ×4 at 0.6785 0.5600 0.1049; neighbours 9 O at 2.33–3.04 Å
Ti ×4 at 0.8959 0.2424 0.8482; neighbours 6 O at 1.84–2.09 Å
Zn ×4 at 0.1029 0.2545 0.6444; neighbours 6 O at 1.93–2.19 Å
P ×4 at 0.0005 0.0434 0.2305; neighbours 4 O at 1.49–1.59 Å
P ×4 at 0.8545 0.6009 0.9502; neighbours 4 O at 1.50–1.58 Å
P ×4 at 0.1460 0.6124 0.5478; neighbours 4 O at 1.49–1.58 Å
O ×4 at 0.1517 0.4404 0.5577; neighbours 1 P at 1.51 Å, 1 Zn at 2.09 Å, 2 Na at 2.28–2.36 Å
O ×4 at 0.8467 0.4227 0.9411; neighbours 1 P at 1.56 Å, 1 Ti at 2.09 Å, 3 Na at 2.40–2.57 Å
O ×4 at 0.9417 0.9268 0.2850; neighbours 1 P at 1.59 Å, 1 Ti at 1.84 Å, 1 Na at 3.04 Å
O ×4 at 0.5615 0.4559 0.1715; neighbours 1 P at 1.49 Å, 1 Zn at 2.00 Å, 1 Na at 2.33 Å
O ×4 at 0.7588 0.6643 0.7707; neighbours 1 P at 1.51 Å, 1 Zn at 2.10 Å, 2 Na at 2.33–2.35 Å
O ×4 at 0.2414 0.6866 0.7308; neighbours 1 P at 1.56 Å, 1 Ti at 2.00 Å, 2 Na at 2.41 Å
O ×4 at 0.8568 0.6401 0.1307; neighbours 1 P at 1.58 Å, 1 Ti at 1.92 Å, 2 Na at 2.66–2.84 Å
O ×4 at 0.1465 0.6713 0.3872; neighbours 1 P at 1.49 Å, 1 Zn at 1.93 Å, 1 Na at 2.88 Å
O ×4 at 0.9574 0.6516 0.9769; neighbours 1 P at 1.50 Å, 1 Zn at 2.00 Å, 1 Na at 2.34 Å
O ×4 at 0.0410 0.6730 0.5264; neighbours 1 P at 1.58 Å, 1 Ti at 1.97 Å, 2 Na at 2.47–2.94 Å
O ×4 at 0.0774 0.1454 0.3945; neighbours 1 P at 1.52 Å, 1 Zn at 2.19 Å, 3 Na at 2.38–2.46 Å
O ×4 at 0.9111 0.1426 0.0702; neighbours 1 P at 1.54 Å, 1 Ti at 2.01 Å, 2 Na at 2.30–2.54 Å
Volume 235.7 Å³ per formula unit, formation energy -2.596 eV/atom

---

### NaZrTiP3O12
Space group P3 (No. 143), 108 atoms in the conventional cell
Cell: a = 8.643 Å, c = 22.113 Å
Na ×1 at 0.6667 0.3333 0.4964; neighbours 6 O at 2.48–2.55 Å
Na ×1 at 0.6667 0.3333 0.9967; neighbours 6 O at 2.38–2.47 Å
Na ×1 at 0.3333 0.6667 0.8386; neighbours 6 O at 2.42–2.44 Å
Na ×1 at 0.3333 0.6667 0.3291; neighbours 6 O at 2.43–2.53 Å
Na ×1 at 0.0000 0.0000 0.1626; neighbours 6 O at 2.41–2.52 Å
Na ×1 at 0.0000 0.0000 0.6718; neighbours 6 O at 2.48–2.50 Å
Zr ×1 at 0.6667 0.3333 0.6485; neighbours 6 O at 2.04–2.08 Å
Zr ×1 at 0.6667 0.3333 0.1378; neighbours 6 O at 2.01–2.09 Å
Zr ×1 at 0.3333 0.6667 0.6945; neighbours 6 O at 2.03–2.10 Å
Zr ×1 at 0.3333 0.6667 0.4771; neighbours 6 O at 2.03–2.08 Å
Zr ×1 at 0.0000 0.0000 0.5206; neighbours 6 O at 2.05–2.09 Å
Zr ×1 at 0.0000 0.0000 0.3077; neighbours 6 O at 2.02–2.08 Å
Ti ×1 at 0.6667 0.3333 0.3486; neighbours 6 O at 1.91–1.96 Å
Ti ×1 at 0.6667 0.3333 0.8588; neighbours 6 O at 1.89–1.99 Å
Ti ×1 at 0.3333 0.6667 0.1845; neighbours 6 O at 1.91–1.98 Å
Ti ×1 at 0.3333 0.6667 0.9771; neighbours 6 O at 1.88–1.98 Å
Ti ×1 at 0.0000 0.0000 0.0206; neighbours 6 O at 1.90–1.99 Å
Ti ×1 at 0.0000 0.0000 0.8177; neighbours 6 O at 1.90–1.96 Å
P ×3 at 0.9615 0.3439 0.2458; neighbours 4 O at 1.52–1.54 Å
P ×3 at 0.9532 0.6273 0.7577; neighbours 4 O at 1.52 Å
P ×3 at 0.6266 0.6688 0.5858; neighbours 4 O at 1.52 Å
P ×3 at 0.6231 0.9456 0.0799; neighbours 4 O at 1.53 Å
P ×3 at 0.2902 0.0013 0.9190; neighbours 4 O at 1.53 Å
P ×3 at 0.3017 0.2917 0.4130; neighbours 4 O at 1.52 Å
O ×3 at 0.8642 0.3596 0.3016; neighbours 1 P at 1.54 Å, 1 Ti at 1.91 Å
O ×3 at 0.8542 0.5127 0.8127; neighbours 1 P at 1.53 Å, 1 Ti at 1.89 Å
O ×3 at 0.4598 0.3093 0.6999; neighbours 1 P at 1.52 Å, 1 Zr at 2.04 Å
O ×3 at 0.4693 0.1441 0.1887; neighbours 1 P at 1.52 Å, 1 Zr at 2.01 Å
O ×3 at 0.5356 0.6839 0.6429; neighbours 1 P at 1.53 Å, 1 Zr at 2.03 Å
O ×3 at 0.5275 0.8405 0.1371; neighbours 1 P at 1.54 Å, 1 Ti at 1.91 Å
O ×3 at 0.1513 0.6664 0.0238; neighbours 1 P at 1.53 Å, 1 Ti at 1.88 Å
O ×3 at 0.1399 0.4742 0.5291; neighbours 1 P at 1.52 Å, 1 Zr at 2.03 Å
O ×3 at 0.1953 0.0187 0.9753; neighbours 1 P at 1.54 Å, 1 Ti at 1.90 Å
O ×3 at 0.2092 0.1862 0.4702; neighbours 1 P at 1.53 Å, 1 Zr at 2.05 Å
O ×3 at 0.7946 0.9789 0.3579; neighbours 1 P at 1.52 Å, 1 Zr at 2.02 Å
O ×3 at 0.8056 0.8232 0.8633; neighbours 1 P at 1.53 Å, 1 Ti at 1.90 Å
O ×3 at 0.7048 0.1835 0.4066; neighbours 1 P at 1.52 Å, 1 Ti at 1.96 Å, 1 Na at 2.48 Å
O ×3 at 0.6936 0.5251 0.9153; neighbours 1 P at 1.53 Å, 1 Ti at 1.99 Å, 1 Na at 2.38 Å
O ×3 at 0.6337 0.4963 0.5871; neighbours 1 P at 1.52 Å, 1 Zr at 2.08 Å, 1 Na at 2.55 Å
O ×3 at 0.6411 0.1307 0.0800; neighbours 1 P at 1.53 Å, 1 Zr at 2.09 Å, 1 Na at 2.47 Å
O ×3 at 0.3573 0.4942 0.7556; neighbours 1 P at 1.53 Å, 1 Zr at 2.10 Å, 1 Na at 2.44 Å
O ×3 at 0.3658 0.8546 0.2425; neighbours 1 P at 1.53 Å, 1 Ti at 1.98 Å, 1 Na at 2.43 Å
O ×3 at 0.3111 0.8359 0.9221; neighbours 1 P at 1.53 Å, 1 Ti at 1.98 Å, 1 Na at 2.42 Å
O ×3 at 0.3346 0.4819 0.4173; neighbours 1 P at 1.52 Å, 1 Zr at 2.08 Å, 1 Na at 2.53 Å
O ×3 at 0.0357 0.8438 0.0782; neighbours 1 P at 1.53 Å, 1 Ti at 1.99 Å, 1 Na at 2.41 Å
O ×3 at 0.0144 0.1854 0.5840; neighbours 1 P at 1.52 Å, 1 Zr at 2.09 Å, 1 Na at 2.48 Å
O ×3 at 0.9809 0.1782 0.2495; neighbours 1 P at 1.53 Å, 1 Zr at 2.08 Å, 1 Na at 2.52 Å
O ×3 at 0.9736 0.8124 0.7617; neighbours 1 P at 1.52 Å, 1 Ti at 1.96 Å, 1 Na at 2.50 Å
Volume 238.4 Å³ per formula unit, formation energy -2.932 eV/atom

---

### Na2TmWPO8
Space group Ibca (No. 73), 104 atoms in the conventional cell
Cell: a = 6.810 Å, b = 12.004 Å, c = 17.905 Å
Na ×16 at 0.4925 0.4463 0.8458; neighbours 6 O at 2.26–2.95 Å
Tm ×8 at 0.7500 0.3219 0.0000; neighbours 8 O at 2.24–2.40 Å
P ×8 at 0.2500 0.9313 0.0000; neighbours 4 O at 1.53 Å
W ×8 at 0.0000 0.7500 0.1775; neighbours 4 O at 1.77–1.79 Å
O ×16 at 0.7603 0.5077 0.4318; neighbours 1 P at 1.53 Å, 2 Na at 2.35–2.42 Å, 1 Tm at 2.38 Å
O ×16 at 0.0741 0.8514 0.9931; neighbours 1 P at 1.54 Å, 2 Tm at 2.24–2.40 Å, 1 Na at 2.91 Å
O ×16 at 0.2125 0.7264 0.1206; neighbours 1 W at 1.79 Å, 1 Tm at 2.25 Å, 1 Na at 2.95 Å
O ×16 at 0.9588 0.6291 0.2315; neighbours 1 W at 1.77 Å, 2 Na at 2.26–2.62 Å
Volume 183.0 Å³ per formula unit, formation energy -2.794 eV/atom

---

### NaUP3O11
Space group P2_1/c (No. 14), 64 atoms in the conventional cell
Cell: a = 7.050 Å, b = 13.449 Å, c = 9.624 Å, β = 105.67 °
Na ×4 at 0.7506 0.4770 0.9310; neighbours 5 O at 2.28–2.63 Å
U ×4 at 0.6220 0.1525 0.7467; neighbours 7 O at 1.76–2.43 Å
P ×4 at 0.3126 0.3867 0.6570; neighbours 4 O at 1.48–1.59 Å
P ×4 at 0.0263 0.3320 0.8097; neighbours 4 O at 1.47–1.60 Å
P ×4 at 0.1615 0.1279 0.8406; neighbours 4 O at 1.49–1.59 Å
O ×4 at 0.4016 0.4747 0.7443; neighbours 1 P at 1.49 Å, 1 U at 2.40 Å, 1 Na at 2.63 Å
O ×4 at 0.4264 0.2932 0.6824; neighbours 1 P at 1.48 Å, 1 U at 2.33 Å
O ×4 at 0.2634 0.4197 0.4932; neighbours 2 P at 1.58 Å
O ×4 at 0.0982 0.3644 0.6724; neighbours 2 P at 1.59 Å
O ×4 at 0.0528 0.4127 0.9159; neighbours 1 P at 1.47 Å, 2 Na at 2.28–2.34 Å
O ×4 at 0.8255 0.2904 0.7502; neighbours 1 P at 1.49 Å, 1 U at 2.34 Å
O ×4 at 0.1747 0.2432 0.8774; neighbours 2 P at 1.59–1.60 Å
O ×4 at 0.2883 0.1040 0.7438; neighbours 1 P at 1.49 Å, 1 Na at 2.36 Å, 1 U at 2.43 Å
O ×4 at 0.9526 0.0955 0.7918; neighbours 1 P at 1.49 Å, 1 U at 2.38 Å
O ×4 at 0.5824 0.1269 0.5587; neighbours 1 U at 1.79 Å, 1 Na at 2.38 Å
O ×4 at 0.6572 0.1684 0.9339; neighbours 1 U at 1.76 Å
Volume 219.7 Å³ per formula unit, formation energy -2.704 eV/atom